# K3IrF6 polymorphs (computed, ±6 kJ/mol)

a) C2/m, 259.3 Å³ per formula unit, energy above the lowest 45.0 kJ/mol
   K: 6 F at 2.61–2.76 Å
   K: 6 F at 2.61–2.76 Å
   Ir: 6 F at 2.01 Å
   F: 1 Ir at 2.01 Å, 3 K at 2.61–2.76 Å
   F: 1 Ir at 2.01 Å, 3 K at 2.62–2.76 Å

b) Fm-3m, 173.0 Å³ per formula unit, energy above the lowest 0.0 kJ/mol
   K: 12 F at 3.13 Å
   K: 6 F at 2.42 Å
   Ir: 6 F at 2.00 Å
   F: 1 Ir at 2.00 Å, 5 K at 2.42–3.13 Å

c) R-3m, 261.2 Å³ per formula unit, energy above the lowest 44.9 kJ/mol
   K: 6 F at 2.61–2.77 Å
   Ir: 6 F at 2.01 Å
   F: 1 Ir at 2.01 Å, 3 K at 2.61–2.77 Å

---

# K3Li polymorphs (±0.6 kcal/mol)

A) Pm-3m, 228.1 Å³ per formula unit, relative energy 0.3 kcal/mol; a = 6.110 Å
   K (0.000, 0.500, 0.500): 8 K at 4.32 Å
   Li (0.000, 0.000, 0.000): no near neighbours
B) I4/mmm, 226.0 Å³ per formula unit, relative energy 0.0 kcal/mol; a = 6.182 Å, c = 11.823 Å
   K (0.000, 0.500, 0.250): 8 K at 4.28–4.37 Å
   K (0.000, 0.000, 0.500): 8 K at 4.28 Å
   Li (0.000, 0.000, 0.000): no near neighbours
C) Fm-3m, 224.1 Å³ per formula unit, relative energy 0.0 kcal/mol; a = 9.642 Å
   K (0.750, 0.250, 0.750): 10 K at 4.18–4.82 Å
   K (0.500, 0.500, 0.500): 8 K at 4.18 Å
   Li (0.500, 0.000, 0.500): no near neighbours

---

# K3Li2Nb5O15 polymorphs (±7 meV/atom)

A) P1, 318.7 Å³ per formula unit, relative energy 5 meV/atom; a = 4.035 Å, b = 12.569 Å, c = 12.569 Å, α = 89.9 °, β = 89.9 °, γ = 89.9 °
   K: 12 to 14 O at 2.73–3.54 Å
   Li: 6 O at 2.06–2.48 Å
   Nb: 6 O at 1.83–2.21 Å
   O: 2 Nb at 1.83–2.21 Å, 0 to 2 Li at 2.06–2.48 Å, 2 to 4 K at 2.73–3.54 Å
B) P4bm, 319.4 Å³ per formula unit, relative energy 0 meV/atom; a = 12.488 Å, c = 4.097 Å
   K: 12 to 15 O at 2.74–3.46 Å
   Li: 6 O at 2.13–2.23 Å
   Nb: 6 O at 1.82–2.28 Å
   O: 2 Nb at 1.82–2.28 Å, 0 to 2 Li at 2.13–2.23 Å, 2 to 4 K at 2.74–3.46 Å

---

# K3LuP2O8 polymorphs (±9 kJ/mol)

a) P-3, 201.9 Å³ per formula unit, relative energy 4.8 kJ/mol
   K: 9 to 12 O at 2.59–3.51 Å
   Lu: 6 O at 2.17–2.22 Å
   P: 4 O at 1.51–1.55 Å
   O: 1 P at 1.51–1.55 Å, 0 to 1 Lu at 2.17–2.22 Å, 3 to 5 K at 2.59–3.51 Å

b) P2_1/m, 198.3 Å³ per formula unit, relative energy 0.8 kJ/mol
   K: 9 to 11 O at 2.61–3.50 Å
   Lu: 6 O at 2.15–2.26 Å
   P: 4 O at 1.51–1.55 Å
   O: 1 P at 1.51–1.55 Å, 0 to 1 Lu at 2.15–2.26 Å, 3 to 5 K at 2.61–3.50 Å

c) P2_1/m, 187.7 Å³ per formula unit, relative energy 0.0 kJ/mol
   K: 9 to 11 O at 2.56–3.26 Å
   Lu: 7 O at 2.20–2.51 Å
   P: 4 O at 1.52–1.54 Å
   O: 1 P at 1.52–1.54 Å, 0 to 1 Lu at 2.20–2.51 Å, 1 to 5 K at 2.56–3.26 Å